# Crystal structures (computed, machine-learned potential, ±1.2 kcal/mol per atom)

### Fe6O7F5
Space group P1 (No. 1), 18 atoms in the conventional cell
Cell: a = 4.606 Å, b = 5.516 Å, c = 7.549 Å, α = 84.76 °, β = 87.98 °, γ = 87.08 °
Fe ×1 at 0.5412 0.8467 0.6603
Fe ×1 at 0.5338 0.4962 0.0088
Fe ×1 at 0.4878 0.1665 0.3359
Fe ×1 at 0.9911 0.3279 0.6746
Fe ×1 at 0.9919 0.6649 0.3216
Fe ×1 at 0.9510 0.9882 0.9967
O ×1 at 0.8040 0.0425 0.7681
O ×1 at 0.8066 0.6951 0.1009
O ×1 at 0.6965 0.1963 0.1188
O ×1 at 0.6959 0.5395 0.7682
O ×1 at 0.7011 0.8853 0.4231
O ×1 at 0.3018 0.1387 0.5535
O ×1 at 0.3026 0.4488 0.2418
F ×1 at 0.7983 0.3805 0.4402
F ×1 at 0.2993 0.8015 0.8989
F ×1 at 0.2061 0.9516 0.2196
F ×1 at 0.1895 0.6369 0.5648
F ×1 at 0.2014 0.2930 0.9041
Volume 190.7 Å³ per formula unit, formation energy -804 kcal/mol

### BaAl4
Space group I4/mmm (No. 139), 10 atoms in the conventional cell
Cell: a = 4.541 Å, c = 11.237 Å
Ba ×2 at 0.5000 0.5000 0.5000
Al ×4 at 0.5000 0.0000 0.2500
Al ×4 at 0.0000 0.0000 0.3813
Volume 115.8 Å³ per formula unit, formation energy -36 kcal/mol

### Mg3Si4
Space group P-1 (No. 2), 14 atoms in the conventional cell
Cell: a = 6.108 Å, b = 6.501 Å, c = 7.417 Å, α = 105.35 °, β = 106.12 °, γ = 100.58 °
Mg ×2 at 0.9778 0.2374 0.1479
Mg ×2 at 0.4470 0.0636 0.2501
Mg ×2 at 0.2747 0.3888 0.6118
Si ×2 at 0.0538 0.9406 0.3542
Si ×2 at 0.3065 0.2112 0.9334
Si ×2 at 0.7536 0.3399 0.6048
Si ×2 at 0.6892 0.4072 0.9186
Volume 131.1 Å³ per formula unit, formation energy 12 kcal/mol

### ZrCrSi
Space group Pnma (No. 62), 12 atoms in the conventional cell
Cell: a = 6.722 Å, b = 3.507 Å, c = 7.906 Å
Zr ×4 at 0.0412 0.7500 0.3309
Cr ×4 at 0.1253 0.7500 0.9416
Si ×4 at 0.2607 0.7500 0.6340
Volume 46.6 Å³ per formula unit, formation energy -46 kcal/mol

### KCeHf2O6
Space group Cm (No. 8), 20 atoms in the conventional cell
Cell: a = 8.097 Å, b = 8.053 Å, c = 5.765 Å, β = 134.23 °
K ×2 at 0.9959 0.5000 0.9961
Ce ×2 at 0.4794 0.5000 0.9994
Hf ×4 at 0.9978 0.2507 0.4998
O ×4 at 0.2632 0.2809 0.0003
O ×2 at 0.4877 0.5000 0.5915
O ×2 at 0.0551 0.5000 0.5001
O ×4 at 0.7299 0.6935 0.4572
Volume 134.7 Å³ per formula unit, formation energy -825 kcal/mol

### Sm3Cd
Space group P6_3/mmc (No. 194), 8 atoms in the conventional cell
Cell: a = 6.911 Å, c = 5.513 Å
Sm ×6 at 0.3451 0.1725 0.7500
Cd ×2 at 0.6667 0.3333 0.2500
Volume 114.0 Å³ per formula unit, formation energy -14 kcal/mol